## Crystal structures (calculated, ±0.03 eV/atom)

### AlGaO3
Space group Pna2_1 (No. 33), 40 atoms in the conventional cell
Cell: a = 4.924 Å, b = 8.477 Å, c = 9.025 Å
Al ×4 at 0.6785 0.9664 0.7918; neighbours 5 O at 1.80–1.97 Å
Al ×4 at 0.6889 0.6574 0.5838; neighbours 6 O at 1.84–2.19 Å
Ga ×4 at 0.6816 0.6495 0.9928; neighbours 4 O at 1.80–1.85 Å
Ga ×4 at 0.6848 0.3419 0.8066; neighbours 6 O at 1.87–2.01 Å
O ×4 at 0.5306 0.8362 0.9336; neighbours 2 Ga at 1.80–1.83 Å, 1 Al at 1.84 Å
O ×4 at 0.5358 0.5129 0.4324; neighbours 2 Ga at 1.83–2.00 Å, 2 Al at 1.93–1.98 Å
O ×4 at 0.5181 0.1785 0.9333; neighbours 2 Ga at 1.98–2.01 Å, 2 Al at 1.99–2.19 Å
O ×4 at 0.6492 0.3310 0.1708; neighbours 3 Al at 1.80–1.85 Å
O ×4 at 0.6680 0.6555 0.1976; neighbours 3 Ga at 1.85–2.00 Å, 1 Al at 1.97 Å
O ×4 at 0.6509 0.0069 0.2018; neighbours 2 Al at 1.83 Å, 1 Ga at 1.87 Å
Volume 47.1 Å³ per formula unit, formation energy -2.852 eV/atom

### AlGaP2O8
Space group C2 (No. 5), 24 atoms in the conventional cell
Cell: a = 6.997 Å, b = 6.985 Å, c = 6.845 Å, β = 90.55 °
Al ×2 at 0.5000 0.3139 0.5000; neighbours 4 O at 1.73 Å
Ga ×2 at 0.5000 0.6895 0.0000; neighbours 4 O at 1.81 Å
P ×4 at 0.6851 1.0000 0.7495; neighbours 4 O at 1.52 Å
O ×4 at 0.8000 0.0344 0.9374; neighbours 1 P at 1.53 Å, 1 Ga at 1.82 Å
O ×4 at 0.8145 0.9590 0.5770; neighbours 1 P at 1.52 Å, 1 Al at 1.73 Å
O ×4 at 0.5659 0.1758 0.7002; neighbours 1 P at 1.52 Å, 1 Al at 1.73 Å
O ×4 at 0.5532 0.8292 0.7841; neighbours 1 P at 1.53 Å, 1 Ga at 1.81 Å
Volume 167.3 Å³ per formula unit, formation energy -2.736 eV/atom

### Al2GaP3O12
Space group C2 (No. 5), 36 atoms in the conventional cell
Cell: a = 8.494 Å, b = 4.904 Å, c = 10.929 Å, β = 90.51 °
Al ×4 at 0.2701 0.7302 0.6669; neighbours 4 O at 1.73 Å
Ga ×2 at 0.0000 0.5375 0.0000; neighbours 4 O at 1.81 Å
P ×2 at 0.5000 0.0360 0.5000; neighbours 4 O at 1.52 Å
P ×4 at 0.2713 0.7317 0.1679; neighbours 4 O at 1.52 Å
O ×4 at 0.1594 0.7476 0.0578; neighbours 1 P at 1.53 Å, 1 Ga at 1.81 Å
O ×4 at 0.2930 0.4066 0.7286; neighbours 1 P at 1.52 Å, 1 Al at 1.73 Å
O ×4 at 0.0586 0.3551 0.3966; neighbours 1 P at 1.52 Å, 1 Al at 1.73 Å
O ×4 at 0.1313 0.7181 0.5490; neighbours 1 P at 1.52 Å, 1 Al at 1.74 Å
O ×4 at 0.2895 0.4404 0.2137; neighbours 1 P at 1.52 Å, 1 Al at 1.74 Å
O ×4 at 0.0668 0.3335 0.8716; neighbours 1 P at 1.53 Å, 1 Ga at 1.82 Å
Volume 227.6 Å³ per formula unit, formation energy -2.837 eV/atom